## Relaxed crystal structures (computed, ±0.03 eV/atom)

### NaCaTa3P6O24
Space group P3 (No. 143), 105 atoms in the conventional cell
Cell: a = 8.681 Å, c = 22.661 Å
Na ×1 at 0.0000 0.0000 0.9927; neighbours 6 O at 2.24–3.00 Å
Na ×1 at 0.6667 0.3333 0.8379; neighbours 6 O at 2.33–2.99 Å
Na ×1 at 0.6667 0.3333 0.3360; neighbours 6 O at 2.29–2.54 Å
Ca ×1 at 0.0000 0.0000 0.8571; neighbours 6 O at 2.29 Å
Ca ×1 at 0.6667 0.3333 0.9735; neighbours 6 O at 2.27 Å
Ca ×1 at 0.6667 0.3333 0.4758; neighbours 6 O at 2.25–2.32 Å
Ta ×1 at 0.0000 0.0000 0.3641; neighbours 6 O at 1.90–2.04 Å
Ta ×1 at 0.0000 0.0000 0.6544; neighbours 6 O at 1.95 Å
Ta ×1 at 0.0000 0.0000 0.1499; neighbours 6 O at 1.90–1.99 Å
Ta ×1 at 0.6667 0.3333 0.6760; neighbours 6 O at 1.93–1.97 Å
Ta ×1 at 0.6667 0.3333 0.1868; neighbours 6 O at 1.91–2.05 Å
Ta ×1 at 0.3333 0.6667 0.0207; neighbours 6 O at 1.88–2.06 Å
Ta ×1 at 0.3333 0.6667 0.5215; neighbours 6 O at 1.91–2.02 Å
Ta ×1 at 0.3333 0.6667 0.3064; neighbours 6 O at 1.92–1.98 Å
Ta ×1 at 0.3333 0.6667 0.8134; neighbours 6 O at 1.93–2.00 Å
P ×3 at 0.2921 0.0117 0.2550; neighbours 4 O at 1.52–1.53 Å
P ×3 at 0.3025 0.2925 0.7523; neighbours 4 O at 1.48–1.56 Å
P ×3 at 0.9548 0.3186 0.5770; neighbours 4 O at 1.48–1.57 Å
P ×3 at 0.9581 0.6235 0.0859; neighbours 4 O at 1.46–1.59 Å
P ×3 at 0.6179 0.6648 0.9168; neighbours 4 O at 1.48–1.60 Å
P ×3 at 0.6136 0.9483 0.4113; neighbours 4 O at 1.48–1.56 Å
O ×3 at 0.2005 0.0281 0.3101; neighbours 1 P at 1.52 Å, 1 Ta at 2.04 Å
O ×3 at 0.2558 0.1832 0.8063; neighbours 1 P at 1.48 Å, 1 Ca at 2.29 Å
O ×3 at 0.7966 0.9578 0.7029; neighbours 1 P at 1.55 Å, 1 Ta at 1.95 Å
O ×3 at 0.8075 0.8250 0.2018; neighbours 1 P at 1.52 Å, 1 Ta at 1.99 Å
O ×3 at 0.8687 0.3765 0.6250; neighbours 1 P at 1.54 Å, 1 Ta at 1.97 Å
O ×3 at 0.8664 0.5028 0.1425; neighbours 1 P at 1.59 Å, 1 Ta at 1.91 Å
O ×3 at 0.4368 0.2733 0.0354; neighbours 1 P at 1.46 Å, 1 Ca at 2.28 Å
O ×3 at 0.4098 0.1479 0.5215; neighbours 1 P at 1.48 Å, 1 Ca at 2.25 Å
O ×3 at 0.5081 0.6578 0.9742; neighbours 1 P at 1.60 Å, 1 Ta at 1.88 Å
O ×3 at 0.5211 0.8430 0.4664; neighbours 1 P at 1.52 Å, 1 Ta at 2.02 Å
O ×3 at 0.1664 0.6880 0.3561; neighbours 1 P at 1.55 Å, 1 Ta at 1.92 Å
O ×3 at 0.1769 0.4719 0.8638; neighbours 1 P at 1.56 Å, 1 Ta at 1.93 Å
O ×3 at 0.0317 0.8343 0.4095; neighbours 1 P at 1.56 Å, 1 Ta at 1.90 Å
O ×3 at 0.0176 0.2003 0.9266; neighbours 1 P at 1.48 Å, 1 Na at 2.24 Å, 1 Ca at 2.29 Å
O ×3 at 0.9836 0.1734 0.6039; neighbours 1 P at 1.53 Å, 1 Ta at 1.95 Å
O ×3 at 0.9925 0.8119 0.1047; neighbours 1 P at 1.57 Å, 1 Ta at 1.90 Å, 1 Na at 3.00 Å
O ×3 at 0.6871 0.1640 0.7255; neighbours 1 P at 1.56 Å, 1 Ta at 1.93 Å, 1 Na at 2.99 Å
O ×3 at 0.7099 0.5281 0.2468; neighbours 1 P at 1.53 Å, 1 Ta at 2.05 Å, 1 Na at 2.54 Å
O ×3 at 0.5957 0.4851 0.9076; neighbours 1 P at 1.49 Å, 1 Ca at 2.27 Å, 1 Na at 2.33 Å
O ×3 at 0.6225 0.1219 0.4050; neighbours 1 P at 1.48 Å, 1 Na at 2.29 Å, 1 Ca at 2.32 Å
O ×3 at 0.3609 0.4992 0.0790; neighbours 1 P at 1.51 Å, 1 Ta at 2.06 Å
O ×3 at 0.3399 0.8559 0.5665; neighbours 1 P at 1.57 Å, 1 Ta at 1.91 Å
O ×3 at 0.3269 0.8554 0.2591; neighbours 1 P at 1.53 Å, 1 Ta at 1.98 Å
O ×3 at 0.3367 0.4824 0.7614; neighbours 1 P at 1.54 Å, 1 Ta at 2.00 Å
Volume 493.0 Å³ per formula unit, formation energy -2.790 eV/atom
Same arrangement of atoms: NaMgTa3P6O24, NaZnTa3P6O24

### Na7Ca3TaP6O24
Space group P1 (No. 1), 123 atoms in the conventional cell
Cell: a = 9.022 Å, b = 9.125 Å, c = 21.830 Å, α = 89.94 °, β = 89.54 °, γ = 60.47 °
Na: neighbours 6 to 8 O at 2.22–3.04 Å
Ca: neighbours 6 to 8 O at 2.20–3.14 Å
Ta: neighbours 6 O at 1.89–2.07 Å
P: neighbours 4 O at 1.49–1.62 Å
O: neighbours 1 P at 1.49–1.62 Å, 0 to 4 Na at 2.22–3.04 Å, 0 to 2 Ca at 2.20–3.14 Å, 0 to 1 Ta at 1.89–2.07 Å
Volume 521.2 Å³ per formula unit, formation energy -2.812 eV/atom